Relaxed crystal structures (calculated, machine-learned potential, ±3 kJ/mol per atom)

### Na9Zn2Nb10Si9P9O72
Space group P1 (No. 1), 111 atoms in the conventional cell
Cell: a = 8.762 Å, b = 8.772 Å, c = 22.001 Å, α = 89.91 °, β = 89.96 °, γ = 60.16 °
Na: neighbours 6 to 8 O at 2.22–3.04 Å
Nb: neighbours 6 O at 1.86–2.10 Å
Zn: neighbours 5 to 6 O at 1.97–2.34 Å
Si: neighbours 4 O at 1.55–1.67 Å
P: neighbours 4 O at 1.48–1.57 Å
O: neighbours 0 to 1 P at 1.48–1.57 Å, 0 to 1 Nb at 1.86–2.10 Å, 0 to 1 Si at 1.55–1.67 Å, 0 to 3 Na at 2.22–3.04 Å, 0 to 1 Zn at 1.97–2.34 Å
Volume 1466.7 Å³ per formula unit, formation energy -29479 kJ/mol

---

### Na15Zn2Nb10Si15P3O72
Space group P1 (No. 1), 117 atoms in the conventional cell
Cell: a = 8.887 Å, b = 8.887 Å, c = 21.944 Å, α = 89.95 °, β = 89.88 °, γ = 60.06 °
Na: neighbours 6 to 8 O at 2.24–3.01 Å
Nb: neighbours 6 O at 1.87–2.17 Å
Zn: neighbours 5 O at 1.96–2.28 Å
Si: neighbours 4 O at 1.57–1.67 Å
P: neighbours 4 O at 1.50–1.55 Å
O: neighbours 0 to 1 Si at 1.57–1.67 Å, 0 to 1 Nb at 1.87–2.17 Å, 0 to 1 P at 1.50–1.55 Å, 0 to 3 Na at 2.24–3.01 Å, 0 to 1 Zn at 1.96–2.28 Å
Volume 1501.9 Å³ per formula unit, formation energy -31519 kJ/mol

---

### Na3Zn2Nb10Si3P15O72
Space group P1 (No. 1), 105 atoms in the conventional cell
Cell: a = 8.671 Å, b = 8.676 Å, c = 22.027 Å, α = 89.82 °, β = 89.87 °, γ = 60.04 °
Na: neighbours 6 O at 2.30–2.65 Å
Nb: neighbours 6 O at 1.86–2.08 Å
Zn: neighbours 6 O at 2.02–2.14 Å
Si: neighbours 4 O at 1.60–1.63 Å
P: neighbours 4 O at 1.47–1.58 Å
O: neighbours 0 to 1 P at 1.47–1.58 Å, 0 to 1 Nb at 1.86–2.08 Å, 0 to 1 Si at 1.60–1.63 Å, 0 to 1 Zn at 2.02–2.14 Å, 0 to 1 Na at 2.30–2.65 Å
Volume 1435.6 Å³ per formula unit, formation energy -27063 kJ/mol


Relaxed crystal structures (±0.7 kcal/mol per atom)

### Na9Zn2Nb4Si6P3O36
Space group P1 (No. 1), 360 atoms in the conventional cell
Cell: a = 8.917 Å, b = 21.907 Å, c = 23.468 Å, α = 89.91 °, β = 79.21 °, γ = 89.79 °
Na: neighbours 5 to 9 O at 2.21–3.05 Å
Nb: neighbours 6 O at 1.84–2.14 Å
Zn: neighbours 4 to 6 O at 1.88–2.33 Å
Si: neighbours 4 O at 1.56–1.70 Å
P: neighbours 4 O at 1.48–1.59 Å
O: neighbours 0 to 1 P at 1.48–1.59 Å, 0 to 1 Zn at 1.88–2.33 Å, 0 to 4 Na at 2.21–3.05 Å, 0 to 1 Si at 1.56–1.70 Å, 0 to 1 Nb at 1.84–2.14 Å
Volume 750.5 Å³ per formula unit, formation energy −3734 kcal/mol

### Na21Zn8Nb4Si3P15O72
Space group P1 (No. 1), 123 atoms in the conventional cell
Cell: a = 8.853 Å, b = 8.865 Å, c = 21.671 Å, α = 90.65 °, β = 90.27 °, γ = 119.59 °
Na: neighbours 6 to 8 O at 2.21–3.03 Å
Nb: neighbours 6 O at 1.85–2.06 Å
Zn: neighbours 5 to 6 O at 1.92–2.33 Å
Si: neighbours 4 O at 1.55–1.70 Å
P: neighbours 4 O at 1.49–1.60 Å
O: neighbours 0 to 1 P at 1.49–1.60 Å, 0 to 1 Zn at 1.92–2.33 Å, 0 to 4 Na at 2.21–3.03 Å, 0 to 1 Nb at 1.85–2.06 Å, 0 to 1 Si at 1.55–1.70 Å
Volume 1478.7 Å³ per formula unit, formation energy −7158 kcal/mol

### Na6Zn2Nb4Si3P6O36
Space group Cc (No. 9), 228 atoms in the conventional cell
Cell: a = 15.251 Å, b = 8.718 Å, c = 21.992 Å, β = 90.20 °
Na ×4 at 0.0012 0.3841 0.7691; neighbours 7 O at 2.28–2.79 Å
Na ×4 at 0.3186 0.3064 0.7624; neighbours 7 O at 2.22–2.95 Å
Na ×4 at 0.1628 0.8754 0.0856; neighbours 7 O at 2.24–2.95 Å
Na ×4 at 0.4890 0.4927 0.5037; neighbours 6 O at 2.30–2.70 Å
Na ×4 at 0.3348 0.0122 0.1756; neighbours 6 O at 2.35–2.63 Å
Na ×4 at 0.2025 0.6107 0.8357; neighbours 5 O at 2.28–2.61 Å
Nb ×4 at 0.0002 0.0010 0.3547; neighbours 6 O at 1.89–2.05 Å
Nb ×4 at 0.3350 0.0141 0.0219; neighbours 6 O at 1.85–2.14 Å
Nb ×4 at 0.1618 0.5025 0.9772; neighbours 6 O at 1.88–2.00 Å
Nb ×4 at 0.1646 0.5029 0.6873; neighbours 6 O at 1.87–2.04 Å
Zn ×4 at 0.4981 0.5108 0.6398; neighbours 6 O at 1.98–2.24 Å
Zn ×4 at 0.3185 0.0085 0.3220; neighbours 5 O at 1.92–2.13 Å
Si ×4 at 0.1846 0.1345 0.4219; neighbours 4 O at 1.57–1.64 Å
Si ×4 at 0.3291 0.7014 0.4122; neighbours 4 O at 1.56–1.68 Å
Si ×4 at 0.0175 0.6403 0.0862; neighbours 4 O at 1.57–1.67 Å
P ×4 at 0.3596 0.6508 0.7441; neighbours 4 O at 1.49–1.57 Å
P ×4 at 0.0083 0.7229 0.7453; neighbours 4 O at 1.48–1.58 Å
P ×4 at 0.1459 0.1447 0.7435; neighbours 4 O at 1.50–1.60 Å
P ×4 at 0.4730 0.1378 0.4145; neighbours 4 O at 1.49–1.56 Å
P ×4 at 0.1685 0.2102 0.0787; neighbours 4 O at 1.49–1.57 Å
P ×4 at 0.3107 0.6490 0.0826; neighbours 4 O at 1.48–1.58 Å
O ×4 at 0.4084 0.6246 0.6865; neighbours 1 P at 1.49 Å, 1 Zn at 1.98 Å
O ×4 at 0.0120 0.8269 0.6923; neighbours 1 P at 1.48 Å, 1 Zn at 1.99 Å
O ×4 at 0.1083 0.1063 0.6824; neighbours 1 P at 1.50 Å, 1 Zn at 2.09 Å, 1 Na at 2.29 Å
O ×4 at 0.0788 0.8813 0.2958; neighbours 1 P at 1.56 Å, 1 Nb at 2.05 Å, 1 Na at 2.66 Å
O ×4 at 0.0175 0.1837 0.3063; neighbours 1 P at 1.58 Å, 1 Nb at 1.93 Å
O ×4 at 0.4000 0.4412 0.2986; neighbours 1 P at 1.57 Å, 1 Nb at 2.03 Å, 1 Na at 2.65 Å
O ×4 at 0.2461 0.1504 0.3653; neighbours 1 Si at 1.57 Å, 1 Zn at 1.92 Å, 1 Na at 2.28 Å
O ×4 at 0.3110 0.7996 0.3543; neighbours 1 Si at 1.56 Å, 1 Zn at 1.96 Å, 1 Na at 2.22 Å
O ×4 at 0.4416 0.0508 0.3604; neighbours 1 P at 1.49 Å, 1 Zn at 2.09 Å, 1 Na at 2.28 Å
O ×4 at 0.4166 0.8948 0.9721; neighbours 1 P at 1.56 Å, 1 Nb at 1.96 Å
O ×4 at 0.3416 0.1882 0.9742; neighbours 1 Si at 1.68 Å, 1 Nb at 1.85 Å
O ×4 at 0.2296 0.9335 0.9836; neighbours 1 Si at 1.63 Å, 1 Nb at 1.94 Å, 1 Na at 2.52 Å
O ×4 at 0.0775 0.5531 0.0362; neighbours 1 Si at 1.62 Å, 1 Nb at 1.88 Å
O ×4 at 0.1811 0.3053 0.0217; neighbours 1 P at 1.52 Å, 1 Nb at 2.00 Å
O ×4 at 0.2550 0.5997 0.0279; neighbours 1 P at 1.53 Å, 1 Nb at 1.99 Å
O ×4 at 0.2535 0.3896 0.6403; neighbours 1 P at 1.58 Å, 1 Nb at 1.97 Å, 2 Na at 2.95 Å
O ×4 at 0.1704 0.6770 0.6342; neighbours 1 P at 1.57 Å, 1 Nb at 1.92 Å
O ×4 at 0.0641 0.4193 0.6508; neighbours 1 Si at 1.67 Å, 1 Nb at 1.87 Å, 1 Na at 2.79 Å
O ×4 at 0.3979 0.4262 0.5826; neighbours 1 P at 1.48 Å, 1 Zn at 2.11 Å, 1 Na at 2.30 Å
O ×4 at 0.0878 0.8860 0.5765; neighbours 1 P at 1.49 Å, 1 Zn at 2.24 Å, 2 Na at 2.38 Å
O ×4 at 0.0201 0.1812 0.5764; neighbours 1 Si at 1.57 Å, 1 Zn at 2.07 Å, 2 Na at 2.24–2.34 Å
O ×4 at 0.0953 0.0342 0.4084; neighbours 1 Si at 1.64 Å, 1 Nb at 1.89 Å, 1 Na at 2.68 Å
O ×4 at 0.4218 0.6045 0.4079; neighbours 1 Si at 1.65 Å, 1 Nb at 1.90 Å, 1 Na at 2.54 Å
O ×4 at 0.4719 0.3122 0.4046; neighbours 1 P at 1.54 Å, 1 Nb at 2.03 Å, 1 Na at 2.70 Å
O ×4 at 0.2345 0.9283 0.2527; neighbours 1 P at 1.51 Å, 1 Zn at 2.11 Å, 2 Na at 2.40–2.42 Å
O ×4 at 0.4278 0.8770 0.2469; neighbours 1 P at 1.51 Å, 3 Na at 2.33–2.42 Å
O ×4 at 0.3546 0.1802 0.2581; neighbours 1 P at 1.51 Å, 1 Zn at 2.13 Å, 2 Na at 2.32–2.35 Å
O ×4 at 0.4205 0.0645 0.0831; neighbours 1 Si at 1.62 Å, 1 Nb at 1.92 Å, 1 Na at 2.46 Å
O ×4 at 0.2511 0.1084 0.0860; neighbours 1 P at 1.55 Å, 1 Nb at 2.08 Å, 2 Na at 2.44–2.49 Å
O ×4 at 0.3150 0.8251 0.0827; neighbours 1 P at 1.54 Å, 1 Nb at 2.14 Å, 2 Na at 2.36–2.63 Å
O ×4 at 0.0689 0.4051 0.9280; neighbours 1 P at 1.54 Å, 1 Nb at 1.97 Å
O ×4 at 0.2526 0.4266 0.9225; neighbours 1 Si at 1.63 Å, 1 Nb at 1.95 Å, 1 Na at 2.61 Å
O ×4 at 0.1490 0.6910 0.9352; neighbours 1 Si at 1.64 Å, 1 Nb at 1.89 Å, 1 Na at 2.44 Å
O ×4 at 0.2655 0.5778 0.7405; neighbours 1 P at 1.57 Å, 1 Nb at 2.04 Å, 2 Na at 2.32–2.55 Å
O ×4 at 0.0915 0.6143 0.7482; neighbours 1 P at 1.58 Å, 1 Nb at 2.00 Å, 2 Na at 2.48–2.56 Å
O ×4 at 0.1610 0.3263 0.7461; neighbours 1 P at 1.60 Å, 1 Nb at 2.01 Å, 2 Na at 2.44–2.54 Å
Volume 731.0 Å³ per formula unit, formation energy −3477 kcal/mol

### Na3ZnNb5Si3P6O36
Space group P3c1 (No. 158), 108 atoms in the conventional cell
Cell: a = 8.677 Å, c = 22.073 Å
Na ×2 at 0.0000 0.0000 0.4992; neighbours 6 O at 2.52 Å
Na ×2 at 0.6667 0.3333 0.8287; neighbours 6 O at 2.32–2.64 Å
Na ×2 at 0.3333 0.6667 0.1636; neighbours 6 O at 2.42–2.49 Å
Nb ×2 at 0.0000 0.0000 0.3564; neighbours 6 O at 1.93–1.96 Å
Nb ×2 at 0.0000 0.0000 0.6445; neighbours 6 O at 1.93–1.99 Å
Nb ×2 at 0.6667 0.3333 0.9783; neighbours 6 O at 1.92–1.99 Å
Nb ×2 at 0.3333 0.6667 0.0192; neighbours 6 O at 1.89–2.02 Å
Nb ×2 at 0.3333 0.6667 0.3083; neighbours 6 O at 1.89–2.05 Å
Zn ×2 at 0.6667 0.3333 0.6913; neighbours 6 O at 2.03–2.13 Å
Si ×6 at 0.6190 0.6638 0.9149; neighbours 4 O at 1.61–1.62 Å
P ×6 at 0.2912 0.9994 0.2499; neighbours 4 O at 1.48–1.56 Å
P ×6 at 0.9544 0.3354 0.5874; neighbours 4 O at 1.48–1.57 Å
O ×6 at 0.1746 0.9826 0.3049; neighbours 1 P at 1.54 Å, 1 Nb at 1.96 Å
O ×6 at 0.8102 0.9907 0.6928; neighbours 1 P at 1.56 Å, 1 Nb at 1.93 Å
O ×6 at 0.8788 0.3562 0.6448; neighbours 1 P at 1.48 Å, 1 Zn at 2.03 Å
O ×6 at 0.4674 0.3040 0.0311; neighbours 1 P at 1.54 Å, 1 Nb at 1.99 Å
O ×6 at 0.5335 0.7086 0.9724; neighbours 1 Si at 1.61 Å, 1 Nb at 1.89 Å
O ×6 at 0.1390 0.6433 0.3544; neighbours 1 Si at 1.62 Å, 1 Nb at 1.89 Å
O ×6 at 0.0003 0.8221 0.4087; neighbours 1 Si at 1.61 Å, 1 Nb at 1.93 Å, 1 Na at 2.52 Å
O ×6 at 0.9853 0.1724 0.5885; neighbours 1 P at 1.57 Å, 1 Nb at 1.99 Å, 1 Na at 2.52 Å
O ×6 at 0.7006 0.1660 0.7536; neighbours 1 P at 1.48 Å, 1 Zn at 2.13 Å, 1 Na at 2.32 Å
O ×6 at 0.6179 0.4803 0.9259; neighbours 1 Si at 1.61 Å, 1 Nb at 1.92 Å, 1 Na at 2.64 Å
O ×6 at 0.3622 0.5011 0.0765; neighbours 1 P at 1.55 Å, 1 Nb at 2.02 Å, 1 Na at 2.49 Å
O ×6 at 0.3052 0.8296 0.2477; neighbours 1 P at 1.54 Å, 1 Nb at 2.05 Å, 1 Na at 2.42 Å
Volume 719.6 Å³ per formula unit, formation energy −3390 kcal/mol
Same arrangement of atoms: Na3ZnTa5Si3P6O36, Na3CaTa5Si3P6O36